## Crystal structures (calculated, ±0.05 eV/atom)

### LaHfPS2O12
Space group Cc (No. 9), 204 atoms in the conventional cell
Cell: a = 15.858 Å, b = 9.163 Å, c = 22.975 Å, β = 90.11 °
La ×4; neighbours 6 O at 2.27–2.42 Å
La ×4; neighbours 6 O at 2.23–2.46 Å
La ×4; neighbours 6 O at 2.25–2.45 Å
Hf ×4; neighbours 6 O at 2.01–2.12 Å
Hf ×4; neighbours 6 O at 2.01–2.11 Å
Hf ×4; neighbours 6 O at 1.97–2.17 Å
P ×4; neighbours 4 O at 1.50–1.56 Å
P ×4; neighbours 4 O at 1.51–1.55 Å
P ×4; neighbours 4 O at 1.50–1.56 Å
S ×4; neighbours 4 O at 1.45–1.49 Å
S ×4; neighbours 4 O at 1.44–1.49 Å
S ×4; neighbours 4 O at 1.44–1.49 Å
S ×4; neighbours 4 O at 1.44–1.48 Å
S ×4; neighbours 4 O at 1.45–1.48 Å
S ×4; neighbours 4 O at 1.44–1.49 Å
O ×4; neighbours 1 S at 1.45 Å, 1 La at 2.42 Å
O ×4; neighbours 1 P at 1.50 Å, 1 La at 2.27 Å
O ×4; neighbours 1 S at 1.44 Å, 1 La at 2.42 Å
O ×4; neighbours 1 S at 1.49 Å, 1 Hf at 2.12 Å
O ×4; neighbours 1 S at 1.49 Å, 1 Hf at 2.10 Å
O ×4; neighbours 1 P at 1.55 Å, 1 Hf at 2.01 Å
O ×4; neighbours 1 P at 1.51 Å, 1 La at 2.23 Å
O ×4; neighbours 1 S at 1.44 Å, 1 La at 2.46 Å
O ×4; neighbours 1 S at 1.44 Å, 1 La at 2.43 Å
O ×4; neighbours 1 P at 1.55 Å, 1 Hf at 2.02 Å
O ×4; neighbours 1 S at 1.48 Å, 1 Hf at 2.11 Å
O ×4; neighbours 1 S at 1.49 Å, 1 Hf at 2.10 Å
O ×4; neighbours 1 S at 1.45 Å, 1 La at 2.41 Å
O ×4; neighbours 1 P at 1.50 Å, 1 La at 2.25 Å
O ×4; neighbours 1 S at 1.44 Å, 1 La at 2.45 Å
O ×4; neighbours 1 S at 1.48 Å, 1 Hf at 2.17 Å
O ×4; neighbours 1 S at 1.49 Å, 1 Hf at 2.11 Å
O ×4; neighbours 1 P at 1.56 Å, 1 Hf at 1.97 Å
O ×4; neighbours 1 S at 1.45 Å, 1 La at 2.40 Å
O ×4; neighbours 1 S at 1.45 Å, 1 La at 2.42 Å
O ×4; neighbours 1 P at 1.51 Å, 1 La at 2.30 Å
O ×4; neighbours 1 P at 1.54 Å, 1 Hf at 2.01 Å
O ×4; neighbours 1 S at 1.49 Å, 1 Hf at 2.08 Å
O ×4; neighbours 1 S at 1.48 Å, 1 Hf at 2.09 Å
O ×4; neighbours 1 S at 1.45 Å, 1 La at 2.43 Å
O ×4; neighbours 1 S at 1.45 Å, 1 La at 2.44 Å
O ×4; neighbours 1 P at 1.51 Å, 1 La at 2.28 Å
O ×4; neighbours 1 S at 1.48 Å, 1 Hf at 2.09 Å
O ×4; neighbours 1 P at 1.54 Å, 1 Hf at 2.01 Å
O ×4; neighbours 1 S at 1.49 Å, 1 Hf at 2.09 Å
O ×4; neighbours 1 P at 1.51 Å, 1 La at 2.26 Å
O ×4; neighbours 1 S at 1.45 Å, 1 La at 2.42 Å
O ×4; neighbours 1 S at 1.45 Å, 1 La at 2.45 Å
O ×4; neighbours 1 S at 1.48 Å, 1 Hf at 2.14 Å
O ×4; neighbours 1 P at 1.56 Å, 1 Hf at 1.97 Å
O ×4; neighbours 1 S at 1.48 Å, 1 Hf at 2.09 Å
Volume 278.2 Å³ per formula unit, formation energy -2.566 eV/atom

### La3HfSb5
Space group P6_3/mcm (No. 193), 18 atoms in the conventional cell
Cell: a = 9.561 Å, c = 6.294 Å
La ×6; neighbours 9 Sb at 3.23–3.43 Å, 10 La at 3.86–5.16 Å, 2 Hf at 3.98 Å
Hf ×2; neighbours 6 Sb at 2.93 Å, 2 Hf at 3.15 Å, 6 La at 3.98 Å
Sb ×4; neighbours 2 Sb at 3.15 Å, 6 La at 3.37 Å
Sb ×6; neighbours 2 Hf at 2.93 Å, 5 La at 3.23–3.43 Å
Volume 249.1 Å³ per formula unit, formation energy -1.195 eV/atom

### Li8Hf3
Space group Im-3m (No. 229), 44 atoms in the conventional cell
Cell: a = 9.409 Å
Li ×8; neighbours 6 Li at 2.71 Å, 6 Hf at 3.33 Å
Li ×24; neighbours 8 Li at 2.71–2.80 Å, 4 Hf at 3.25–3.50 Å
Hf ×12; neighbours 5 Hf at 3.02–4.27 Å, 12 Li at 3.25–3.50 Å
Volume 208.2 Å³ per formula unit, formation energy 0.289 eV/atom

### LiMg6Hf
Space group P-6m2 (No. 187), 8 atoms in the conventional cell
Cell: a = 6.348 Å, c = 5.025 Å
Li ×1; neighbours 12 Mg at 3.11–3.17 Å
Hf ×1; neighbours 12 Mg at 3.09–3.17 Å
Mg ×3; neighbours 2 Hf at 3.09 Å, 8 Mg at 3.11–3.24 Å, 2 Li at 3.17 Å
Mg ×3; neighbours 2 Li at 3.11 Å, 8 Mg at 3.12–3.18 Å, 2 Hf at 3.17 Å
Volume 175.4 Å³ per formula unit, formation energy 0.065 eV/atom

### LiMg6Hf
Space group P4/mmm (No. 123), 8 atoms in the conventional cell
Cell: a = 6.384 Å, c = 4.280 Å
Li ×1; neighbours 12 Mg at 3.13–3.19 Å
Hf ×1; neighbours 12 Mg at 3.09–3.19 Å, 2 Hf at 4.28 Å
Mg ×2; neighbours 8 Mg at 3.11 Å, 2 Li at 3.19 Å, 2 Hf at 3.19 Å
Mg ×4; neighbours 2 Hf at 3.09 Å, 8 Mg at 3.11–3.23 Å, 2 Li at 3.13 Å
Volume 174.4 Å³ per formula unit, formation energy 0.063 eV/atom

### LiMg14Hf
Space group Amm2 (No. 38), 32 atoms in the conventional cell
Cell: a = 10.122 Å, b = 6.406 Å, c = 11.000 Å
Li ×2; neighbours 10 Mg at 3.06–3.27 Å, 2 Hf at 3.20 Å
Hf ×2; neighbours 10 Mg at 3.08–3.19 Å, 2 Li at 3.20 Å
Mg ×2; neighbours 12 Mg at 3.17–3.20 Å
Mg ×2; neighbours 12 Mg at 3.13–3.20 Å
Mg ×4; neighbours 8 Mg at 3.08–3.30 Å, 2 Li at 3.09–3.27 Å, 2 Hf at 3.17–3.19 Å
Mg ×4; neighbours 12 Mg at 3.17–3.22 Å
Mg ×8; neighbours 1 Hf at 3.08 Å, 10 Mg at 3.08–3.24 Å, 1 Li at 3.08 Å
Mg ×4; neighbours 1 Li at 3.06 Å, 11 Mg at 3.10–3.21 Å
Mg ×4; neighbours 1 Hf at 3.08 Å, 11 Mg at 3.11–3.24 Å
Volume 356.7 Å³ per formula unit, formation energy 0.050 eV/atom


## Crystal structures (±0.7 kcal/mol per atom)

### LiMg14HfO15
Space group Pmm2 (No. 25), 31 atoms in the conventional cell
Cell: a = 4.237 Å, b = 8.480 Å, c = 8.412 Å
Li ×1; neighbours 6 O at 2.12–2.18 Å
Hf ×1; neighbours 5 O at 2.07–2.24 Å
Mg ×1; neighbours 6 O at 2.04–2.14 Å
Mg ×1; neighbours 5 O at 2.06–2.12 Å
Mg ×2; neighbours 6 O at 1.98–2.26 Å
Mg ×2; neighbours 6 O at 2.09–2.15 Å
Mg ×1; neighbours 6 O at 2.08–2.15 Å
Mg ×1; neighbours 4 O at 2.06–2.21 Å
Mg ×1; neighbours 6 O at 2.06–2.13 Å
Mg ×1; neighbours 6 O at 2.05–2.12 Å
Mg ×2; neighbours 5 O at 2.01–2.14 Å
Mg ×2; neighbours 6 O at 2.05–2.19 Å
O ×1; neighbours 5 Mg at 2.01–2.12 Å, 1 Li at 2.18 Å
O ×1; neighbours 5 Mg at 2.04–2.12 Å, 1 Li at 2.14 Å
O ×1; neighbours 5 Mg at 2.06–2.19 Å, 1 Hf at 2.24 Å
O ×2; neighbours 6 Mg at 2.08–2.16 Å
O ×2; neighbours 6 Mg at 2.10–2.13 Å
O ×1; neighbours 4 Mg at 1.98–2.08 Å, 2 Li at 2.12 Å
O ×1; neighbours 4 Mg at 2.09–2.26 Å, 2 Hf at 2.12 Å
O ×1; neighbours 6 Mg at 2.09–2.15 Å
O ×1; neighbours 6 Mg at 2.05–2.15 Å
O ×2; neighbours 1 Hf at 2.07 Å, 4 Mg at 2.13 Å, 1 Li at 2.18 Å
O ×2; neighbours 6 Mg at 2.08–2.14 Å
Volume 302.2 Å³ per formula unit, formation energy -2078 kcal/mol

---

### LiMg14HfO15
Space group Pmm2 (No. 25), 31 atoms in the conventional cell
Cell: a = 4.240 Å, b = 8.449 Å, c = 8.441 Å
Li ×1; neighbours 6 O at 2.12–2.22 Å
Hf ×1; neighbours 5 O at 2.09–2.22 Å
Mg ×1; neighbours 5 O at 2.04–2.12 Å
Mg ×1; neighbours 6 O at 2.03–2.14 Å
Mg ×2; neighbours 6 O at 2.05–2.18 Å
Mg ×2; neighbours 6 O at 2.02–2.21 Å
Mg ×1; neighbours 6 O at 2.04–2.20 Å
Mg ×1; neighbours 4 O at 2.04–2.25 Å
Mg ×1; neighbours 6 O at 2.03–2.17 Å
Mg ×1; neighbours 6 O at 2.04–2.12 Å
Mg ×2; neighbours 5 O at 2.01–2.22 Å
Mg ×2; neighbours 6 O at 2.02–2.20 Å
O ×1; neighbours 5 Mg at 2.01–2.13 Å, 1 Li at 2.22 Å
O ×1; neighbours 5 Mg at 2.03–2.13 Å, 1 Li at 2.17 Å
O ×1; neighbours 5 Mg at 2.08–2.18 Å, 1 Hf at 2.22 Å
O ×2; neighbours 6 Mg at 2.08–2.15 Å
O ×2; neighbours 6 Mg at 2.10–2.13 Å
O ×1; neighbours 4 Mg at 2.03 Å, 2 Li at 2.12 Å
O ×1; neighbours 6 Mg at 2.04–2.18 Å
O ×1; neighbours 6 Mg at 2.02–2.20 Å
O ×1; neighbours 4 Mg at 2.11–2.25 Å, 2 Hf at 2.13 Å
O ×2; neighbours 5 Mg at 2.01–2.12 Å, 1 Li at 2.18 Å
O ×2; neighbours 1 Hf at 2.09 Å, 5 Mg at 2.12–2.22 Å
Volume 302.4 Å³ per formula unit, formation energy -2073 kcal/mol

---

### LiHf8N8O4
Space group P1 (No. 1), 21 atoms in the conventional cell
Cell: a = 5.386 Å, b = 5.422 Å, c = 10.471 Å, α = 75.74 °, β = 75.73 °, γ = 60.33 °
Li ×1; neighbours 2 O at 2.16–2.21 Å, 4 N at 2.17–2.21 Å
Hf ×1; neighbours 4 N at 2.08–2.40 Å, 2 O at 2.10–2.27 Å
Hf ×1; neighbours 4 N at 2.07–2.20 Å, 2 O at 2.27 Å
Hf ×1; neighbours 4 N at 2.05–2.27 Å, 2 O at 2.17–2.47 Å
Hf ×1; neighbours 4 N at 2.03–2.31 Å, 2 O at 2.14–2.41 Å
Hf ×1; neighbours 2 O at 2.07–2.29 Å, 4 N at 2.08–2.34 Å
Hf ×1; neighbours 4 N at 2.07–2.21 Å, 2 O at 2.23–2.26 Å
Hf ×1; neighbours 2 O at 2.08–2.33 Å, 4 N at 2.09–2.31 Å
Hf ×1; neighbours 4 N at 2.09–2.32 Å, 2 O at 2.10–2.31 Å
N ×1; neighbours 4 Hf at 2.07–2.31 Å
N ×1; neighbours 4 Hf at 2.09–2.40 Å, 1 Li at 2.21 Å
N ×1; neighbours 4 Hf at 2.03–2.34 Å
N ×1; neighbours 4 Hf at 2.08–2.22 Å
N ×1; neighbours 4 Hf at 2.05–2.31 Å, 1 Li at 2.17 Å
N ×1; neighbours 4 Hf at 2.09–2.27 Å, 1 Li at 2.20 Å
N ×1; neighbours 4 Hf at 2.09–2.28 Å
N ×1; neighbours 4 Hf at 2.09–2.32 Å, 1 Li at 2.21 Å
O ×1; neighbours 4 Hf at 2.08–2.47 Å, 1 Li at 2.16 Å
O ×1; neighbours 4 Hf at 2.07–2.41 Å
O ×1; neighbours 4 Hf at 2.17–2.33 Å, 1 Li at 2.21 Å
O ×1; neighbours 4 Hf at 2.10–2.29 Å
Volume 254.6 Å³ per formula unit, formation energy -1049 kcal/mol

---

### Li2HfO3
Space group C2/c (No. 15), 24 atoms in the conventional cell
Cell: a = 5.341 Å, b = 8.952 Å, c = 5.346 Å, β = 112.16 °
Li ×4; neighbours 6 O at 2.03–2.36 Å
Li ×4; neighbours 6 O at 2.12–2.22 Å
Hf ×4; neighbours 6 O at 2.06–2.10 Å
O ×8; neighbours 4 Li at 2.03–2.36 Å, 2 Hf at 2.08–2.10 Å
O ×4; neighbours 2 Hf at 2.06 Å, 4 Li at 2.16–2.22 Å
Volume 59.2 Å³ per formula unit, formation energy -426 kcal/mol

---

### Li4HfO4
Space group Cmcm (No. 63), 36 atoms in the conventional cell
Cell: a = 8.120 Å, b = 7.305 Å, c = 6.355 Å
Li ×8; neighbours 4 O at 1.93–1.96 Å
Li ×8; neighbours 4 O at 1.95–2.12 Å
Hf ×4; neighbours 4 O at 1.96 Å
O ×8; neighbours 4 Li at 1.93–2.12 Å, 1 Hf at 1.97 Å
O ×8; neighbours 4 Li at 1.95 Å, 1 Hf at 1.96 Å
Volume 94.2 Å³ per formula unit, formation energy -555 kcal/mol

---

### Li2HfO3
Space group C2/m (No. 12), 24 atoms in the conventional cell
Cell: a = 5.369 Å, b = 9.232 Å, c = 5.206 Å, β = 110.51 °
Li ×4; neighbours 6 O at 2.14–2.28 Å
Li ×2; neighbours 6 O at 2.11–2.24 Å
Li ×2; neighbours 6 O at 2.19–2.24 Å
Hf ×4; neighbours 6 O at 2.07–2.09 Å
O ×8; neighbours 2 Hf at 2.07 Å, 4 Li at 2.19–2.28 Å
O ×4; neighbours 2 Hf at 2.09 Å, 4 Li at 2.11–2.24 Å
Volume 60.4 Å³ per formula unit, formation energy -422 kcal/mol

---

### Li2HfO3
Space group C2/m (No. 12), 12 atoms in the conventional cell
Cell: a = 9.487 Å, b = 4.164 Å, c = 3.190 Å, β = 91.12 °
Li ×4; neighbours 5 O at 1.91–2.19 Å
Hf ×2; neighbours 6 O at 2.08 Å
O ×4; neighbours 3 Li at 1.91–2.09 Å, 2 Hf at 2.08 Å
O ×2; neighbours 2 Hf at 2.08 Å, 4 Li at 2.18–2.19 Å
Volume 63.0 Å³ per formula unit, formation energy -426 kcal/mol

---

### Li3HfO3
Space group P4_2/mnm (No. 136), 28 atoms in the conventional cell
Cell: a = 9.487 Å, c = 3.397 Å
Li ×8; neighbours 4 O at 1.90–2.44 Å
Li ×4; neighbours 4 O at 1.95–2.00 Å
Hf ×4; neighbours 4 O at 1.99–2.11 Å
O ×4; neighbours 4 Li at 1.95–2.44 Å, 2 Hf at 2.11 Å
O ×8; neighbours 4 Li at 1.90–2.00 Å, 1 Hf at 1.99 Å
Volume 76.4 Å³ per formula unit, formation energy -412 kcal/mol
Same arrangement of atoms: Li3ZrO3, Li3MnO3